Crystal structure (calculated, machine-learned potential, ±0.03 eV/atom)

BaFe2O4
Space group P6_322 (No. 182), 14 atoms in the conventional cell
Cell: a = 5.372 Å, c = 9.003 Å
Ba ×2 at 0.0000 0.0000 0.2500; neighbours 9 O at 2.85–3.10 Å
Fe ×4 at 0.6667 0.3333 0.9531; neighbours 4 O at 1.83–1.86 Å
O ×6 at 0.0000 0.3262 0.0000; neighbours 2 Fe at 1.86 Å, 2 Ba at 2.85 Å
O ×2 at 0.6667 0.3333 0.7500; neighbours 2 Fe at 1.83 Å, 3 Ba at 3.10 Å
Volume 112.5 Å³ per formula unit, formation energy -2.134 eV/atom